Relaxed crystal structures (calculated, from a machine-learned potential, ±1.2 kcal/mol per atom)

### Na2AgGaF6
Space group Fm-3m (No. 225), 40 atoms in the conventional cell
Cell: a = 8.391 Å
Na ×8 at 0.2500 0.7500 0.2500
Ga ×4 at 0.5000 0.0000 0.5000
Ag ×4 at 0.5000 0.0000 0.0000
F ×24 at 0.2226 0.0000 0.0000
Volume 147.7 Å³ per formula unit, formation energy -577 kcal/mol

### Rb2AgGaF6
Space group Fm-3m (No. 225), 40 atoms in the conventional cell
Cell: a = 8.560 Å
Rb ×8 at 0.7500 0.7500 0.2500
Ga ×4 at 0.5000 0.0000 0.0000
Ag ×4 at 0.0000 0.0000 0.0000
F ×24 at 0.7201 0.0000 0.0000
Volume 156.8 Å³ per formula unit, formation energy -624 kcal/mol

### RbAgGaF6
Space group Pnma (No. 62), 36 atoms in the conventional cell
Cell: a = 7.047 Å, b = 7.374 Å, c = 10.162 Å
Rb ×4 at 0.5261 0.7500 0.1217
Ga ×4 at 0.5000 0.5000 0.5000
Ag ×4 at 0.6851 0.7500 0.7555
F ×8 at 0.7663 0.5514 0.9237
F ×4 at 0.0727 0.7500 0.9943
F ×8 at 0.6096 0.0260 0.6672
F ×4 at 0.9307 0.7500 0.6514
Volume 132.0 Å³ per formula unit, formation energy -502 kcal/mol

### Ag14H8I4O5F10
Space group P2_1 (No. 4), 82 atoms in the conventional cell
Cell: a = 7.336 Å, b = 18.150 Å, c = 9.092 Å, β = 91.81 °
Ag ×2 at 0.8747 0.2636 0.2479
Ag ×2 at 0.3753 0.2383 0.7565
Ag ×2 at 0.8627 0.4789 0.4506
Ag ×2 at 0.3744 0.0266 0.9888
Ag ×2 at 0.5312 0.2001 0.2604
Ag ×2 at 0.0307 0.3051 0.7510
Ag ×2 at 0.1433 0.1553 0.4384
Ag ×2 at 0.6511 0.3432 0.9496
Ag ×2 at 0.1511 0.1585 0.0630
Ag ×2 at 0.6536 0.3453 0.5637
Ag ×2 at 0.7700 0.1697 0.9670
Ag ×2 at 0.2634 0.3316 0.4653
Ag ×2 at 0.7507 0.1736 0.5368
Ag ×2 at 0.2638 0.3258 0.0295
H ×2 at 0.1163 0.4433 0.2591
H ×2 at 0.6320 0.0548 0.7872
H ×2 at 0.2140 0.4892 0.3847
H ×2 at 0.7320 0.0103 0.9125
H ×2 at 0.5178 0.5336 0.4801
H ×2 at 0.0452 0.9486 0.0074
H ×2 at 0.6240 0.5430 0.6375
H ×2 at 0.1247 0.9488 0.1750
I ×2 at 0.8532 0.1014 0.2651
I ×2 at 0.3639 0.3970 0.7577
I ×2 at 0.5784 0.3617 0.2615
I ×2 at 0.0790 0.1409 0.7649
O ×2 at 0.6125 0.5122 0.5475
O ×2 at 0.1574 0.9517 0.0707
O ×2 at 0.1278 0.4471 0.3689
O ×2 at 0.6454 0.0518 0.8961
O ×2 at 0.7693 0.5109 0.2444
F ×2 at 0.2993 0.7524 0.2551
F ×2 at 0.8019 0.7550 0.7564
F ×2 at 0.5791 0.7037 0.4921
F ×2 at 0.0584 0.7884 0.0016
F ×2 at 0.3455 0.5566 0.3835
F ×2 at 0.8641 0.9414 0.9097
F ×2 at 0.9610 0.2827 0.4983
F ×2 at 0.4651 0.2073 0.0018
F ×2 at 0.9040 0.4203 0.6618
F ×2 at 0.3427 0.0950 0.2285
Volume 605.0 Å³ per formula unit, formation energy -832 kcal/mol

### AgMnH8O4F4
Space group P2_1/m (No. 11), 36 atoms in the conventional cell
Cell: a = 6.855 Å, b = 7.263 Å, c = 7.450 Å, β = 106.47 °
Mn ×2 at 0.7790 0.7500 0.5526
Ag ×2 at 0.5375 0.7500 0.0607
H ×4 at 0.4362 0.6416 0.6423
H ×4 at 0.0755 0.6418 0.3880
H ×4 at 0.1491 0.5438 0.8873
H ×4 at 0.2126 0.4881 0.0966
O ×2 at 0.5233 0.7500 0.6753
O ×2 at 0.0541 0.7500 0.4569
O ×4 at 0.2662 0.5155 0.9920
F ×4 at 0.8997 0.5654 0.7244
F ×4 at 0.6628 0.5725 0.3818
Volume 177.8 Å³ per formula unit, formation energy -624 kcal/mol

### AgH12N4F
Space group Pnna (No. 52), 72 atoms in the conventional cell
Cell: a = 6.741 Å, b = 13.442 Å, c = 6.801 Å
Ag ×4 at 0.5000 0.5000 0.0000
H ×8 at 0.6045 0.3130 0.9705
H ×8 at 0.6580 0.3533 0.1961
H ×8 at 0.4284 0.3187 0.1409
H ×8 at 0.9889 0.3381 0.3607
H ×8 at 0.8172 0.3387 0.5319
H ×8 at 0.8937 0.4435 0.4352
N ×8 at 0.5521 0.3533 0.0872
N ×8 at 0.8608 0.3717 0.4042
F ×4 at 0.2115 0.2500 0.2500
Volume 154.1 Å³ per formula unit, formation energy -185 kcal/mol